## Bond lengths by coordination number (computed)

| bond | neighbours | average length, median (Å) | average length, middle 80% (Å) | crystals | example |
| --- | --- | --- | --- | --- | --- |
| V(III)–Cl | 6 | 2.38 | 2.37–2.39 | 5 | Rb2NaVCl6 |

---

bond       neighbours  average length, median (Å)  average length, middle 80% (Å)  crystals  example
Pb(II)–Br  6           2.98                        2.92–3.02                       8         CsPbBr3

---

bond: Np–S, Np–S
neighbours: 6, 8
average length, median (Å): 2.71, 2.92
average length, middle 80% (Å): 2.69–2.78, 2.83–3.07
crystals: 6, 4
example: CsCuNpS3, NpP4S12

---

bond,neighbours,"average length, median (Å)","average length, middle 80% (Å)",crystals,example
Dy(II)–Br,6,2.94,2.92–2.95,4,CsDyBr3